# Relaxed crystal structure (calculated, from a machine-learned potential, ±0.03 eV/atom)

### Li4WO5
Space group P-1 (No. 2), 20 atoms in the conventional cell
Cell: a = 5.039 Å, b = 5.069 Å, c = 7.680 Å, α = 108.66 °, β = 101.71 °, γ = 101.26 °
Li ×2 at 0.6941 0.3855 0.3892; neighbours 6 O at 2.02–2.22 Å
Li ×2 at 0.7793 0.5938 0.0964; neighbours 6 O at 2.03–2.22 Å
Li ×2 at 0.5703 0.1929 0.6993; neighbours 6 O at 2.04–2.27 Å
Li ×1 at 0.5000 0.0000 0.0000; neighbours 6 O at 2.03–2.11 Å
Li ×1 at 0.0000 0.0000 0.5000; neighbours 6 O at 2.03–2.23 Å
W ×2 at 0.8914 0.7796 0.7816; neighbours 6 O at 1.82–2.08 Å
O ×2 at 0.0505 0.5699 0.3366; neighbours 1 W at 1.82 Å, 5 Li at 2.04–2.23 Å
O ×2 at 0.7779 0.0103 0.2488; neighbours 1 W at 1.89 Å, 5 Li at 2.04–2.11 Å
O ×2 at 0.4263 0.3902 0.1548; neighbours 1 W at 1.89 Å, 5 Li at 2.03–2.10 Å
O ×2 at 0.1321 0.8237 0.0416; neighbours 4 Li at 2.03–2.27 Å, 2 W at 2.03–2.08 Å
O ×2 at 0.3341 0.1886 0.4284; neighbours 1 W at 1.85 Å, 5 Li at 2.02–2.22 Å
Volume 87.4 Å³ per formula unit, formation energy -2.403 eV/atom

---

# Relaxed crystal structures (±0.07 eV/atom)

### VMnCo4Si2
Space group R-3m (No. 166), 24 atoms in the conventional cell
Cell: a = 4.001 Å, c = 19.565 Å
Mn ×3 at 0.6667 0.3333 0.3333
V ×3 at 0.0000 0.0000 0.5000
Co ×6 at 0.0000 0.0000 0.6239
Co ×6 at 0.6667 0.3333 0.4592
Si ×6 at 0.6667 0.3333 0.5836
Volume 90.4 Å³ per formula unit, formation energy -0.424 eV/atom

---

### WN2
Space group P-6m2 (No. 187), 3 atoms in the conventional cell
Cell: a = 2.902 Å, c = 3.887 Å
W ×1 at 0.3333 0.6667 0.5000
N ×2 at 0.6667 0.3333 0.8177
Volume 28.3 Å³ per formula unit, formation energy -0.179 eV/atom

---

### NdPdGa3
Space group I-4m2 (No. 119), 10 atoms in the conventional cell
Cell: a = 4.160 Å, c = 10.692 Å
Nd ×2 at 0.0000 0.5000 0.7500
Ga ×4 at 0.0000 0.5000 0.3646
Ga ×2 at 0.5000 0.5000 0.5000
Pd ×2 at 0.0000 0.0000 0.5000
Volume 92.5 Å³ per formula unit, formation energy -0.789 eV/atom

---

### LiCu2PO4
Space group Pmn2_1 (No. 31), 16 atoms in the conventional cell
Cell: a = 5.969 Å, b = 5.612 Å, c = 5.052 Å
Li ×2 at 0.0000 0.8580 0.8746
Cu ×4 at 0.7331 0.3572 0.8822
P ×2 at 0.0000 0.1628 0.3702
O ×2 at 0.0000 0.1546 0.0667
O ×2 at 0.0000 0.9112 0.4901
O ×4 at 0.7867 0.2936 0.4669
Volume 84.6 Å³ per formula unit, formation energy -1.831 eV/atom

---

### ErBi2ClO4
Space group P4/mmm (No. 123), 8 atoms in the conventional cell
Cell: a = 3.827 Å, c = 8.810 Å
Er ×1 at 0.5000 0.5000 0.0000
Bi ×2 at 0.0000 0.0000 0.2808
Cl ×1 at 0.5000 0.5000 0.5000
O ×4 at 0.0000 0.5000 0.8457
Volume 129.1 Å³ per formula unit, formation energy -2.203 eV/atom

---

### UFe6Al6
Space group Immm (No. 71), 26 atoms in the conventional cell
Cell: a = 4.954 Å, b = 8.540 Å, c = 8.641 Å
U ×2 at 0.0000 0.5000 0.0000
Al ×4 at 0.5000 0.0000 0.1520
Al ×4 at 0.0000 0.8421 0.0000
Al ×4 at 0.0000 0.0000 0.6981
Fe ×8 at 0.7500 0.2500 0.7500
Fe ×4 at 0.5000 0.2656 0.0000
Volume 182.8 Å³ per formula unit, formation energy -0.286 eV/atom